# Crystal structures (calculated, ±0.05 eV per atom)

Ca2Bi
Space group I4/mmm (No. 139), 12 atoms in the conventional cell
Cell: a = 4.813 Å, c = 16.828 Å
Ca ×4; neighbours 5 Bi at 3.19–3.46 Å, 8 Ca at 3.79–4.25 Å
Ca ×4; neighbours 4 Bi at 3.32 Å, 8 Ca at 3.40–3.79 Å
Bi ×4; neighbours 9 Ca at 3.19–3.46 Å
Volume 97.4 Å³ per formula unit, formation energy -2.61 eV per formula unit

CdPb2N2
Space group P-3m1 (No. 164), 5 atoms in the conventional cell
Cell: a = 3.425 Å, c = 8.965 Å
Cd ×1; neighbours 6 N at 2.46 Å
Pb ×2; neighbours 3 N at 2.36 Å
N ×2; neighbours 3 Pb at 2.36 Å, 3 Cd at 2.46 Å
Volume 91.1 Å³ per formula unit, formation energy 2.63 eV per formula unit

Mo3Te4
Space group R-3 (No. 148), 42 atoms in the conventional cell
Cell: a = 10.126 Å, c = 11.705 Å
Te ×6; neighbours 3 Mo at 2.73 Å
Te ×18; neighbours 4 Mo at 2.71–2.81 Å
Mo ×18; neighbours 5 Mo at 2.69–3.66 Å, 5 Te at 2.71–2.81 Å
Volume 173.2 Å³ per formula unit, formation energy -2.09 eV per formula unit

Na2Ga2Se3
Space group C2/m (No. 12), 28 atoms in the conventional cell
Cell: a = 6.803 Å, b = 11.786 Å, c = 8.567 Å, β = 105.34 °
Na ×4; neighbours 6 Se at 2.99 Å
Na ×2; neighbours 6 Se at 2.98–3.00 Å
Na ×2; neighbours 6 Se at 3.16 Å
Ga ×8; neighbours 1 Ga at 2.40 Å, 3 Se at 2.45 Å
Se ×8; neighbours 2 Ga at 2.45 Å, 4 Na at 2.99–3.16 Å
Se ×4; neighbours 2 Ga at 2.46 Å, 4 Na at 2.98–3.16 Å
Volume 165.6 Å³ per formula unit, formation energy -7.17 eV per formula unit

La5B3O13
Space group P-1 (No. 2), 42 atoms in the conventional cell
Cell: a = 7.202 Å, b = 9.190 Å, c = 9.205 Å, α = 61.13 °, β = 87.65 °, γ = 87.91 °
La ×2; neighbours 8 O at 2.26–3.07 Å
La ×2; neighbours 9 O at 2.25–3.15 Å
La ×2; neighbours 10 O at 2.26–3.41 Å
La ×2; neighbours 9 O at 2.39–3.16 Å
La ×2; neighbours 9 O at 2.40–2.85 Å
B ×2; neighbours 4 O at 1.48–1.52 Å
B ×2; neighbours 4 O at 1.43–1.51 Å
B ×2; neighbours 4 O at 1.44–1.54 Å
O ×2; neighbours 1 B at 1.52 Å, 4 La at 2.51–3.09 Å
O ×2; neighbours 1 B at 1.51 Å, 4 La at 2.59–3.16 Å
O ×2; neighbours 1 B at 1.49 Å, 4 La at 2.46–3.15 Å
O ×2; neighbours 1 B at 1.44 Å, 3 La at 2.42–2.64 Å
O ×2; neighbours 1 B at 1.45 Å, 4 La at 2.45–3.41 Å
O ×2; neighbours 1 B at 1.54 Å, 4 La at 2.57–3.07 Å
O ×2; neighbours 1 B at 1.48 Å, 3 La at 2.60–2.66 Å
O ×2; neighbours 1 B at 1.49 Å, 4 La at 2.46–3.29 Å
O ×2; neighbours 1 B at 1.48 Å, 3 La at 2.55–2.58 Å
O ×2; neighbours 3 La at 2.25 Å
O ×2; neighbours 1 B at 1.48 Å, 3 La at 2.39–2.42 Å
O ×2; neighbours 1 B at 1.43 Å, 3 La at 2.40–2.43 Å
O ×2; neighbours 1 B at 1.44 Å, 3 La at 2.45–2.49 Å
Volume 266.5 Å³ per formula unit, formation energy -67.82 eV per formula unit

Sr4CaMn2Ga2O10
Space group Cm (No. 8), 38 atoms in the conventional cell
Cell: a = 8.496 Å, b = 7.825 Å, c = 8.926 Å, β = 103.86 °
Sr ×4; neighbours 6 O at 2.48–2.77 Å
Sr ×4; neighbours 9 O at 2.42–3.38 Å
Ca ×2; neighbours 6 O at 2.23–2.58 Å
Mn ×2; neighbours 5 O at 2.03–2.37 Å
Mn ×2; neighbours 5 O at 2.03–2.34 Å
Ga ×2; neighbours 4 O at 1.81–1.91 Å
Ga ×2; neighbours 4 O at 1.82–1.91 Å
O ×2; neighbours 2 Mn at 2.14 Å, 4 Sr at 2.42–2.56 Å
O ×4; neighbours 2 Mn at 2.03 Å, 4 Sr at 2.50–2.86 Å
O ×2; neighbours 2 Mn at 2.11 Å, 4 Sr at 2.43–2.77 Å
O ×2; neighbours 1 Ga at 1.81 Å, 1 Ca at 2.23 Å, 2 Sr at 2.48 Å
O ×2; neighbours 1 Ga at 1.86 Å, 1 Mn at 2.37 Å, 1 Ca at 2.48 Å, 4 Sr at 2.72–3.38 Å
O ×2; neighbours 1 Ga at 1.82 Å, 1 Ca at 2.24 Å, 2 Sr at 2.50 Å
O ×2; neighbours 1 Ga at 1.86 Å, 1 Mn at 2.34 Å, 1 Ca at 2.49 Å, 4 Sr at 2.72–3.37 Å
O ×4; neighbours 2 Ga at 1.91 Å, 1 Sr at 2.48 Å, 1 Ca at 2.58 Å
Volume 288.1 Å³ per formula unit, formation energy -50.34 eV per formula unit